## Reactions of Y2O3 with oxides of group 5 (calculated, from a machine-learned potential, ±2 kcal/mol)

- V: reaction V2O5 + Y2O3 -> 2 YVO4, reaction energy per formula unit formed −29 kcal/mol
- Nb: reaction Nb2O5 + Y2O3 -> 2 YNbO4, reaction energy per formula unit formed −23 kcal/mol
- Ta: reaction Ta2O5 + Y2O3 -> 2 YTaO4, reaction energy per formula unit formed −22 kcal/mol

---

## Reactions of Y2O3 with oxides of group 6 (±0.3 eV)

| element | reaction | reaction energy per formula unit formed (eV) |
| --- | --- | --- |
| Cr | 3 CrO3 + Y2O3 ⟶ Y2Cr3O12 | −2.27 |
| Mo | 3 MoO3 + Y2O3 ⟶ Y2Mo3O12 | −1.62 |
| W | 3 WO3 + Y2O3 ⟶ Y2W3O12 | −0.82 |

---

## Reactions of Yb2O3 with oxides of group 5 (±2 kcal/mol)

| element | reaction | reaction energy per formula unit formed (kcal/mol) |
| --- | --- | --- |
| V | V2O5 + Yb2O3 -> 2 YbVO4 | -25 |
| Nb | Nb2O5 + Yb2O3 -> 2 YbNbO4 | -20 |
| Ta | Ta2O5 + Yb2O3 -> 2 YbTaO4 | -18 |

---

## Reactions of ZnO with oxides of group 13 (±0.12 eV)

Al: reaction Al2O3 + ZnO -> ZnAl2O4; energy per formula unit of product -0.49 eV; change in volume -0.4 %. Ga: reaction Ga2O3 + ZnO -> ZnGa2O4; energy per formula unit of product -0.41 eV; change in volume -5.2 %. In: reaction In2O3 + ZnO -> ZnIn2O4; energy per formula unit of product 0.17 eV; change in volume -0.2 %.

---

## Reactions of ZnS with sulfides of the lanthanides (±4 kcal/mol)

element,reaction,energy per formula unit of product (kcal/mol),change in volume (%)
Dy,Dy2S3 + ZnS -> ZnDy2S4,4,14.7
Ho,Ho2S3 + ZnS -> ZnHo2S4,2,14.4
Er,Er2S3 + ZnS -> ZnEr2S4,1,14.2
Tm,Tm2S3 + ZnS -> ZnTm2S4,0,-0.2
Lu,Lu2S3 + ZnS -> ZnLu2S4,0,-0.9

---

## Reactions of ZnS with sulfides of the 3d metals (±15 kJ/mol)

element,reaction,reaction energy per formula unit formed (kJ/mol),change in volume (%)
Sc,Sc2S3 + ZnS -> ZnSc2S4,-4,-0.4
Cr,Cr2S3 + ZnS -> ZnCr2S4,-30,-0.3
Co,Co2S3 + ZnS -> ZnCo2S4,8,0.8